# Relaxed crystal structure (calculated, machine-learned potential, ±0.03 eV per atom)

Dy2W3O12
Space group C2/c (No. 15), 68 atoms in the conventional cell
Cell: a = 7.582 Å, b = 11.282 Å, c = 11.257 Å, β = 109.30 °
Dy ×8 at 0.6669 0.6231 0.5933
W ×4 at 0.0000 0.8680 0.7500
W ×8 at 0.8537 0.6080 0.9482
O ×8 at 0.0615 0.4629 0.4215
O ×8 at 0.9483 0.7170 0.0612
O ×8 at 0.7767 0.3168 0.3002
O ×8 at 0.8707 0.7908 0.6064
O ×8 at 0.6696 0.4591 0.7212
O ×8 at 0.3668 0.5484 0.5411
Volume 227.2 Å³ per formula unit, formation energy -47.63 eV per formula unit

* * *

### DyWO4
Space group P2/c (No. 13), 12 atoms in the conventional cell
Cell: a = 5.102 Å, b = 5.450 Å, c = 5.258 Å, β = 97.34 °
Dy ×2 at 0.0000 0.2625 0.7500
W ×2 at 0.5000 0.8081 0.7500
O ×4 at 0.7322 0.0651 0.0102
O ×4 at 0.7560 0.5884 0.8878
Volume 72.5 Å³ per formula unit, formation energy -17.45 eV per formula unit